Crystal structures (computed, ±1.2 kcal/mol per atom)

K4H5PSe3O16
Space group P1 (No. 1), 29 atoms in the conventional cell
Cell: a = 7.328 Å, b = 7.599 Å, c = 7.719 Å, α = 71.70 °, β = 87.74 °, γ = 86.23 °
K ×1 at 0.0277 0.7400 0.2208; neighbours 9 O at 2.63–3.55 Å
K ×1 at 0.3356 0.8167 0.6632; neighbours 8 O at 2.68–3.03 Å
K ×1 at 0.6641 0.1953 0.3351; neighbours 8 O at 2.70–2.93 Å
K ×1 at 0.9696 0.2518 0.7827; neighbours 8 O at 2.64–3.26 Å
P ×1 at 0.5384 0.7209 0.1943; neighbours 4 O at 1.49–1.56 Å
H ×1 at 0.2548 0.4281 0.0314; neighbours 1 O at 1.01 Å
H ×1 at 0.3744 0.9277 0.9711; neighbours 1 O at 1.02 Å
H ×1 at 0.4915 0.5348 0.4699; neighbours 1 O at 1.01 Å
H ×1 at 0.6362 0.0066 0.0880; neighbours 1 O at 1.01 Å
H ×1 at 0.7452 0.5684 0.9678; neighbours 1 O at 1.01 Å
Se ×1 at 0.1320 0.2115 0.2772; neighbours 4 O at 1.61–1.72 Å
Se ×1 at 0.4697 0.2759 0.8026; neighbours 4 O at 1.63 Å
Se ×1 at 0.8702 0.7828 0.7237; neighbours 4 O at 1.61–1.72 Å
O ×1 at 0.0088 0.1324 0.1514; neighbours 1 Se at 1.62 Å, 3 K at 2.72–2.93 Å
O ×1 at 0.0128 0.2553 0.4407; neighbours 1 Se at 1.61 Å, 3 K at 2.64–3.55 Å
O ×1 at 0.1929 0.4304 0.1496; neighbours 1 H at 1.01 Å, 1 Se at 1.72 Å, 1 K at 2.77 Å
O ×1 at 0.3196 0.0869 0.3380; neighbours 1 Se at 1.61 Å, 2 K at 2.70 Å
O ×1 at 0.3391 0.1051 0.8143; neighbours 1 Se at 1.64 Å, 2 K at 2.79–2.85 Å
O ×1 at 0.3384 0.4462 0.8342; neighbours 1 Se at 1.64 Å, 2 K at 2.71–3.26 Å
O ×1 at 0.3801 0.7955 0.0578; neighbours 1 H at 1.02 Å, 1 P at 1.55 Å, 2 K at 2.83–3.03 Å
O ×1 at 0.4405 0.6562 0.3846; neighbours 1 H at 1.01 Å, 1 P at 1.56 Å, 2 K at 2.85–3.27 Å
O ×1 at 0.5722 0.3491 0.6031; neighbours 1 Se at 1.63 Å, 2 K at 2.72–3.22 Å
O ×1 at 0.6253 0.2035 0.9597; neighbours 1 Se at 1.64 Å, 2 K at 2.81–2.90 Å
O ×1 at 0.6556 0.5675 0.1599; neighbours 1 P at 1.49 Å, 2 K at 2.72–3.21 Å
O ×1 at 0.6550 0.8859 0.1912; neighbours 1 H at 1.01 Å, 1 P at 1.56 Å, 2 K at 2.87–2.90 Å
O ×1 at 0.6835 0.9076 0.6588; neighbours 1 Se at 1.61 Å, 2 K at 2.68–2.76 Å
O ×1 at 0.8087 0.5645 0.8511; neighbours 1 H at 1.01 Å, 1 Se at 1.72 Å, 1 K at 2.77 Å
O ×1 at 0.9927 0.7400 0.5616; neighbours 1 Se at 1.61 Å, 2 K at 2.63–2.81 Å
O ×1 at 0.9903 0.8613 0.8525; neighbours 1 Se at 1.62 Å, 3 K at 2.72–2.92 Å
Volume 407.1 Å³ per formula unit, formation energy -1008 kcal/mol

Na4MnZr2TiSi4O16F2
Space group P2/c (No. 13), 60 atoms in the conventional cell
Cell: a = 5.566 Å, b = 7.089 Å, c = 18.351 Å, β = 102.62 °
Na ×2 at 0.5000 0.6533 0.7500; neighbours 2 F at 2.32 Å, 4 O at 2.36–2.62 Å
Na ×4 at 0.7958 0.8873 0.9297; neighbours 1 F at 2.20 Å, 7 O at 2.34–2.91 Å
Na ×2 at 0.0000 0.8885 0.7500; neighbours 2 F at 2.20 Å, 6 O at 2.53–2.65 Å
Zr ×4 at 0.8006 0.3790 0.9255; neighbours 6 O at 2.01–2.26 Å
Ti ×2 at 0.0000 0.3895 0.7500; neighbours 6 O at 1.91–2.01 Å
Mn ×2 at 0.5000 0.1499 0.7500; neighbours 2 F at 2.11 Å, 4 O at 2.16–2.29 Å
Si ×4 at 0.7205 0.6582 0.6051; neighbours 4 O at 1.60–1.63 Å
Si ×4 at 0.7249 0.8867 0.1042; neighbours 4 O at 1.61–1.63 Å
O ×4 at 0.9009 0.5893 0.5510; neighbours 1 Si at 1.63 Å, 2 Zr at 2.20–2.26 Å, 1 Na at 2.68 Å
O ×4 at 0.5533 0.1747 0.9345; neighbours 1 Si at 1.62 Å, 1 Zr at 2.03 Å, 1 Na at 2.46 Å
O ×4 at 0.5620 0.5989 0.9228; neighbours 1 Si at 1.60 Å, 1 Zr at 2.04 Å, 1 Na at 2.41 Å
O ×4 at 0.9253 0.8253 0.0576; neighbours 1 Si at 1.61 Å, 1 Zr at 2.08 Å, 2 Na at 2.34–2.54 Å
O ×4 at 0.7659 0.3698 0.8142; neighbours 1 Ti at 1.94 Å, 1 Zr at 2.01 Å, 1 Mn at 2.29 Å, 1 Na at 2.62 Å
O ×4 at 0.7404 0.8853 0.6109; neighbours 2 Si at 1.62 Å, 3 Na at 2.65–2.91 Å
O ×4 at 0.8215 0.5841 0.6894; neighbours 1 Si at 1.61 Å, 1 Ti at 1.91 Å, 2 Na at 2.36–2.53 Å
O ×4 at 0.7894 0.8107 0.1899; neighbours 1 Si at 1.63 Å, 1 Ti at 2.01 Å, 1 Mn at 2.16 Å, 1 Na at 2.56 Å
F ×4 at 0.6953 0.9202 0.8076; neighbours 1 Mn at 2.11 Å, 3 Na at 2.20–2.32 Å
Volume 353.3 Å³ per formula unit, formation energy -2179 kcal/mol

AlBiO3
Space group P2_1/c (No. 14), 20 atoms in the conventional cell
Cell: a = 7.152 Å, b = 5.004 Å, c = 8.549 Å, β = 117.77 °
Al ×4 at 0.5944 0.7395 0.0126; neighbours 5 O at 1.80–1.93 Å
Bi ×4 at 0.7914 0.2243 0.3837; neighbours 6 O at 2.15–2.74 Å
O ×4 at 0.5212 0.5495 0.1542; neighbours 2 Al at 1.80–1.93 Å, 2 Bi at 2.28–2.59 Å
O ×4 at 0.6664 0.0721 0.1184; neighbours 2 Al at 1.85–1.92 Å, 2 Bi at 2.15–2.74 Å
O ×4 at 0.8482 0.6408 0.0316; neighbours 1 Al at 1.81 Å, 2 Bi at 2.15–2.37 Å
Volume 67.7 Å³ per formula unit, formation energy -257 kcal/mol

Mn5Pd15B
Space group P4/mmm (No. 123), 21 atoms in the conventional cell
Cell: a = 4.018 Å, c = 18.794 Å
Mn ×2 at 0.0000 0.0000 0.8909; neighbours 12 Pd at 2.72–2.87 Å, 1 Mn at 3.67 Å
Mn ×2 at 0.0000 0.0000 0.3045; neighbours 12 Pd at 2.73–2.84 Å, 2 Mn at 3.67 Å
Mn ×1 at 0.0000 0.0000 0.5000; neighbours 12 Pd at 2.72–2.84 Å, 2 Mn at 3.67 Å
B ×1 at 0.5000 0.5000 0.0000; neighbours 6 Pd at 2.01–2.03 Å
Pd ×2 at 0.0000 0.5000 0.0000; neighbours 2 B at 2.01 Å, 8 Pd at 2.84–2.86 Å, 4 Mn at 2.87 Å
Pd ×4 at 0.0000 0.5000 0.2064; neighbours 4 Mn at 2.72 Å, 8 Pd at 2.73–2.84 Å
Pd ×4 at 0.0000 0.5000 0.4025; neighbours 8 Pd at 2.72–2.84 Å, 4 Mn at 2.72 Å
Pd ×2 at 0.5000 0.5000 0.8918; neighbours 1 B at 2.03 Å, 8 Pd at 2.73–2.86 Å, 4 Mn at 2.84 Å
Pd ×2 at 0.5000 0.5000 0.3046; neighbours 8 Pd at 2.72 Å, 4 Mn at 2.84 Å
Pd ×1 at 0.5000 0.5000 0.5000; neighbours 8 Pd at 2.72 Å, 4 Mn at 2.84 Å
Volume 303.4 Å³ per formula unit, formation energy -176 kcal/mol

* * *

Crystal structures (±0.03 eV/atom)

### CsScBr3
Space group Pm-3m (No. 221), 5 atoms in the conventional cell
Cell: a = 5.471 Å
Cs ×1 at 0.5000 0.5000 0.5000
Sc ×1 at 0.0000 0.0000 0.0000
Br ×3 at 0.5000 0.0000 0.0000
Volume 163.8 Å³ per formula unit, formation energy -1.880 eV/atom

### Er10W2O21
Space group Pbcn (No. 60), 132 atoms in the conventional cell
Cell: a = 15.748 Å, b = 10.423 Å, c = 10.489 Å
Er ×8 at 0.7721 0.2489 0.1289
Er ×8 at 0.7432 0.9853 0.3591
Er ×8 at 0.4109 0.9799 0.8895
Er ×8 at 0.5983 0.7506 0.8453
Er ×8 at 0.0793 0.9851 0.8629
W ×8 at 0.0855 0.7491 0.6201
O ×4 at 0.0000 0.1147 0.7500
O ×8 at 0.1707 0.6874 0.5161
O ×8 at 0.8296 0.3919 0.9903
O ×8 at 0.6571 0.6292 0.2875
O ×8 at 0.8212 0.6215 0.2294
O ×8 at 0.6322 0.8698 0.2513
O ×8 at 0.0114 0.3743 0.0532
O ×8 at 0.5409 0.3796 0.9786
O ×8 at 0.3227 0.6201 0.7844
O ×8 at 0.8419 0.8854 0.4935
O ×4 at 0.5000 0.6878 0.2500
O ×4 at 0.0000 0.3821 0.7500
Volume 430.4 Å³ per formula unit, formation energy -3.606 eV/atom

### Cs2Mo4O13
Space group P-1 (No. 2), 38 atoms in the conventional cell
Cell: a = 8.359 Å, b = 8.592 Å, c = 10.343 Å, α = 106.18 °, β = 103.56 °, γ = 109.80 °
Cs ×2 at 0.5789 0.1296 0.3123
Cs ×2 at 0.8517 0.8099 0.5869
Mo ×2 at 0.6240 0.4377 0.7308
Mo ×2 at 0.6478 0.7130 0.0474
Mo ×2 at 0.0038 0.4129 0.7128
Mo ×2 at 0.9644 0.2849 0.9700
O ×2 at 0.1544 0.9347 0.1450
O ×2 at 0.8146 0.4914 0.6582
O ×2 at 0.4794 0.5682 0.1140
O ×2 at 0.1988 0.2951 0.0755
O ×2 at 0.8532 0.4006 0.8704
O ×2 at 0.8467 0.4911 0.3603
O ×2 at 0.1436 0.3792 0.8655
O ×2 at 0.8845 0.1929 0.5898
O ×2 at 0.5131 0.5405 0.6522
O ×2 at 0.7742 0.9040 0.2018
O ×2 at 0.4960 0.2130 0.6252
O ×2 at 0.8820 0.3035 0.1107
O ×2 at 0.5111 0.7754 0.9454
Volume 312.6 Å³ per formula unit, formation energy -2.116 eV/atom